## Crystal structure (calculated, machine-learned potential, ±5 kJ/mol per atom)

### Rb4C
Space group Immm (No. 71), 10 atoms in the conventional cell
Cell: a = 4.107 Å, b = 11.562 Å, c = 11.585 Å
Rb ×4 at 0.5000 0.0000 0.7226
Rb ×4 at 0.0000 0.7211 0.0000
C ×2 at 0.5000 0.5000 0.0000
Volume 275.0 Å³ per formula unit, formation energy 430 kJ/mol